Crystal structures of Li2SnV3O8 (calculated, ±7 meV/atom)

1) P2_12_12_1, 147.1 Å³ per formula unit, energy above the lowest 60 meV/atom; a = 8.255 Å, b = 8.426 Å, c = 8.459 Å
   Li: 4 to 6 O at 1.93–2.22 Å
   V: 6 O at 1.72–2.15 Å, 2 V at 2.76–2.83 Å
   Sn: 4 O at 1.94–1.97 Å
   O: 2 to 3 V at 1.72–2.15 Å, 0 to 2 Li at 1.93–2.22 Å, 0 to 1 Sn at 1.94–1.97 Å
2) Cc, 142.6 Å³ per formula unit, energy above the lowest 0 meV/atom; a = 5.804 Å, b = 10.186 Å, c = 9.648 Å, β = 90.0 °
   Li: 4 O at 1.79–2.01 Å
   V: 6 O at 1.86–2.07 Å, 2 V at 2.78–2.86 Å
   Sn: 6 O at 2.01–2.13 Å
   O: 1 Li at 1.79–2.01 Å, 2 to 3 V at 1.86–2.07 Å, 0 to 1 Sn at 2.01–2.13 Å
3) P1, 145.7 Å³ per formula unit, energy above the lowest 59 meV/atom; a = 8.254 Å, b = 8.397 Å, c = 8.411 Å, α = 89.6 °, β = 89.5 °, γ = 89.8 °
   Li: 4 to 6 O at 1.88–2.25 Å
   V: 6 O at 1.72–2.16 Å, 2 V at 2.43–2.84 Å
   Sn: 4 O at 1.94–1.98 Å
   O: 2 to 3 V at 1.72–2.16 Å, 0 to 2 Li at 1.88–2.25 Å, 0 to 1 Sn at 1.94–1.98 Å
4) Cc, 146.2 Å³ per formula unit, energy above the lowest 66 meV/atom; a = 10.219 Å, b = 5.919 Å, c = 10.220 Å, β = 109.0 °
   Li: 4 to 6 O at 1.92–2.20 Å
   V: 6 O at 1.77–2.11 Å, 2 V at 2.73–2.81 Å
   Sn: 4 O at 1.94–1.97 Å
   O: 2 to 3 V at 1.77–2.11 Å, 0 to 2 Li at 1.92–2.20 Å, 0 to 1 Sn at 1.94–1.97 Å
5) P1, 140.9 Å³ per formula unit, energy above the lowest 56 meV/atom; a = 5.712 Å, b = 5.772 Å, c = 5.915 Å, α = 61.2 °, β = 61.2 °, γ = 60.5 °
   Li: 4 to 6 O at 1.87–2.15 Å
   V: 6 O at 1.86–2.17 Å, 2 V at 2.42–2.54 Å
   Sn: 4 O at 1.94–1.96 Å
   O: 0 to 2 Li at 1.87–2.15 Å, 2 to 3 V at 1.86–2.17 Å, 0 to 1 Sn at 1.94–1.96 Å
6) Pc, 146.2 Å³ per formula unit, energy above the lowest 66 meV/atom; a = 5.878 Å, b = 5.888 Å, c = 10.284 Å, β = 124.8 °
   Li: 4 to 6 O at 1.93–2.21 Å
   V: 6 O at 1.76–2.12 Å, 2 V at 2.73–2.81 Å
   Sn: 4 O at 1.94–1.97 Å
   O: 2 to 3 V at 1.76–2.12 Å, 0 to 2 Li at 1.93–2.21 Å, 0 to 1 Sn at 1.94–1.97 Å
7) C2/m, 149.5 Å³ per formula unit, energy above the lowest 34 meV/atom; a = 10.107 Å, b = 5.888 Å, c = 6.030 Å, β = 123.6 °
   Li: 4 O at 1.94–2.17 Å
   V: 6 O at 1.91–2.04 Å
   Sn: 6 O at 2.06 Å
   O: 2 to 3 V at 1.91–2.04 Å, 1 Li at 1.94–2.17 Å, 0 to 1 Sn at 2.06 Å
8) P1, 146.2 Å³ per formula unit, energy above the lowest 66 meV/atom; a = 5.879 Å, b = 5.888 Å, c = 5.921 Å, α = 60.2 °, β = 60.3 °, γ = 90.0 °
   Li: 4 to 6 O at 1.92–2.21 Å
   V: 6 O at 1.76–2.12 Å, 2 V at 2.73–2.81 Å
   Sn: 4 O at 1.94–1.97 Å
   O: 2 to 3 V at 1.76–2.12 Å, 0 to 2 Li at 1.92–2.21 Å, 0 to 1 Sn at 1.94–1.97 Å

---

Crystal structures of Mg6SnVO8

1) Amm2, 183.1 Å³ per formula unit, relative energy 0 meV/atom
   Mg: 5 to 6 O at 1.98–2.26 Å
   V: 6 O at 2.06–2.17 Å
   Sn: 4 O at 2.26 Å
   O: 3 to 6 Mg at 1.98–2.26 Å, 0 to 2 V at 2.06–2.17 Å, 0 to 2 Sn at 2.26 Å

2) Amm2, 182.4 Å³ per formula unit, relative energy 13 meV/atom
   Mg: 5 to 6 O at 2.06–2.21 Å
   V: 5 O at 2.06 Å
   Sn: 4 O at 2.27 Å
   O: 0 to 2 V at 2.06 Å, 1 to 6 Mg at 2.06–2.21 Å, 0 to 2 Sn at 2.27 Å

---

Relaxed crystal structures (±0.05 eV per atom)

MgCoSn2V3P6O24
Space group P1 (No. 1), 37 atoms in the conventional cell
Cell: a = 8.426 Å, b = 8.447 Å, c = 9.132 Å, α = 62.85 °, β = 62.67 °, γ = 60.22 °
Mg ×1 at 0.2560 0.2475 0.2475; neighbours 6 O at 2.00–2.03 Å
V ×1 at 0.6538 0.6487 0.0478; neighbours 6 O at 1.89–2.06 Å
V ×1 at 0.8482 0.8512 0.4542; neighbours 6 O at 1.85–1.96 Å
V ×1 at 0.3621 0.3635 0.9084; neighbours 6 O at 1.89–2.24 Å
Co ×1 at 0.1437 0.1440 0.5703; neighbours 6 O at 2.04–2.12 Å
Sn ×1 at 0.0119 0.0220 0.9494; neighbours 3 O at 2.21 Å
Sn ×1 at 0.5184 0.5075 0.4524; neighbours 6 O at 2.28–2.85 Å
P ×1 at 0.9542 0.2448 0.2532; neighbours 4 O at 1.51–1.55 Å
P ×1 at 0.5497 0.9474 0.2567; neighbours 4 O at 1.52–1.54 Å
P ×1 at 0.2467 0.5485 0.2521; neighbours 4 O at 1.50–1.56 Å
P ×1 at 0.7463 0.4655 0.7545; neighbours 4 O at 1.51–1.55 Å
P ×1 at 0.4626 0.0358 0.7537; neighbours 4 O at 1.50–1.56 Å
P ×1 at 0.0342 0.7496 0.7540; neighbours 4 O at 1.51–1.55 Å
O ×1 at 0.5145 0.1198 0.0962; neighbours 1 P at 1.54 Å, 1 Mg at 2.02 Å, 1 V at 2.24 Å
O ×1 at 0.2753 0.5061 0.0911; neighbours 1 P at 1.56 Å, 1 Mg at 2.03 Å, 1 V at 2.15 Å
O ×1 at 0.1271 0.2751 0.0922; neighbours 1 P at 1.55 Å, 1 Mg at 2.03 Å, 1 V at 2.14 Å
O ×1 at 0.9504 0.0523 0.2926; neighbours 1 P at 1.51 Å, 1 V at 1.95 Å
O ×1 at 0.9878 0.2580 0.3983; neighbours 1 P at 1.54 Å, 1 Mg at 2.02 Å, 1 Co at 2.09 Å
O ×1 at 0.7630 0.4030 0.2277; neighbours 1 P at 1.54 Å, 1 V at 2.06 Å, 1 Sn at 2.28 Å
O ×1 at 0.7068 0.9365 0.3043; neighbours 1 P at 1.52 Å, 1 V at 1.89 Å
O ×1 at 0.6083 0.7570 0.2294; neighbours 1 P at 1.53 Å, 1 V at 2.05 Å, 1 Sn at 2.33 Å
O ×1 at 0.7652 0.6350 0.5954; neighbours 1 P at 1.52 Å, 1 V at 1.94 Å
O ×1 at 0.4084 0.6056 0.2246; neighbours 1 P at 1.54 Å, 1 V at 2.04 Å, 1 Sn at 2.30 Å
O ×1 at 0.9382 0.2914 0.7429; neighbours 1 P at 1.55 Å, 1 Co at 2.04 Å, 1 Sn at 2.21 Å
O ×1 at 0.6276 0.0194 0.5869; neighbours 1 P at 1.53 Å, 1 V at 1.95 Å
O ×1 at 0.3580 0.9822 0.4005; neighbours 1 P at 1.53 Å, 1 Mg at 2.01 Å, 1 Co at 2.11 Å
O ×1 at 0.0558 0.7042 0.2958; neighbours 1 P at 1.50 Å, 1 V at 1.96 Å
O ×1 at 0.5923 0.4117 0.7633; neighbours 1 P at 1.53 Å, 1 V at 1.90 Å, 1 Sn at 2.85 Å
O ×1 at 0.2634 0.3571 0.3965; neighbours 1 P at 1.54 Å, 1 Mg at 2.00 Å, 1 Co at 2.12 Å
O ×1 at 0.3974 0.2378 0.7637; neighbours 1 P at 1.54 Å, 1 V at 1.89 Å, 1 Sn at 2.84 Å
O ×1 at 0.2877 0.0242 0.7469; neighbours 1 P at 1.56 Å, 1 Co at 2.04 Å, 1 Sn at 2.21 Å
O ×1 at 0.2353 0.6029 0.7491; neighbours 1 P at 1.52 Å, 1 V at 1.99 Å, 1 Sn at 2.80 Å
O ×1 at 0.9931 0.7783 0.5930; neighbours 1 P at 1.55 Å, 1 V at 1.85 Å
O ×1 at 0.0205 0.9431 0.7450; neighbours 1 P at 1.55 Å, 1 Co at 2.06 Å, 1 Sn at 2.21 Å
O ×1 at 0.8922 0.6842 0.9215; neighbours 1 P at 1.51 Å, 1 V at 1.90 Å
O ×1 at 0.6917 0.4992 0.9234; neighbours 1 P at 1.51 Å, 1 V at 1.89 Å
O ×1 at 0.5099 0.8896 0.9155; neighbours 1 P at 1.50 Å, 1 V at 1.93 Å
Volume 478.7 Å³ per formula unit, formation energy −87.37 eV per formula unit

HoPdGe
Space group Pmmn (No. 59), 24 atoms in the conventional cell, origin choice 2
Cell: a = 4.353 Å, b = 13.747 Å, c = 7.508 Å
Ho ×4 at 0.2500 0.5008 0.2140; neighbours 6 Pd at 2.91–3.10 Å, 6 Ge at 3.02–3.19 Å, 6 Ho at 3.48–4.35 Å
Ho ×2 at 0.2500 0.2500 0.2858; neighbours 6 Pd at 3.07 Å, 6 Ge at 3.07–3.14 Å, 6 Ho at 3.49–4.35 Å
Ho ×2 at 0.2500 0.7500 0.2942; neighbours 6 Ge at 2.97 Å, 6 Pd at 3.17–3.19 Å, 6 Ho at 3.48–4.35 Å
Ge ×4 at 0.2500 0.6075 0.5911; neighbours 4 Pd at 2.53–2.79 Å, 6 Ho at 2.97–3.19 Å
Ge ×4 at 0.2500 0.1516 0.9077; neighbours 3 Pd at 2.52–2.57 Å, 1 Ge at 2.70 Å, 6 Ho at 2.98–3.14 Å
Pd ×4 at 0.2500 0.6408 0.9230; neighbours 3 Ge at 2.52 Å, 6 Ho at 2.91–3.17 Å, 1 Pd at 3.00 Å
Pd ×4 at 0.2500 0.0952 0.5807; neighbours 4 Ge at 2.54–2.79 Å, 6 Ho at 2.97–3.19 Å
Volume 56.2 Å³ per formula unit, formation energy −3.28 eV per formula unit

YRu4Sn6
Space group I-42m (No. 121), 22 atoms in the conventional cell
Cell: a = 6.813 Å, c = 9.746 Å
Y ×2 at 0.5000 0.5000 0.0000; neighbours 4 Ru at 3.24 Å, 12 Sn at 3.32–3.71 Å
Sn ×8 at 0.3239 0.3239 0.7067; neighbours 4 Ru at 2.56–2.77 Å, 3 Sn at 3.22–3.39 Å, 2 Y at 3.32–3.71 Å
Sn ×4 at 0.5000 0.0000 0.0000; neighbours 4 Ru at 2.63 Å, 4 Sn at 3.22 Å, 2 Y at 3.41 Å
Ru ×8 at 0.1729 0.1729 0.9225; neighbours 6 Sn at 2.56–2.77 Å, 3 Ru at 2.80–3.33 Å, 1 Y at 3.24 Å
Volume 226.2 Å³ per formula unit, formation energy −4.22 eV per formula unit
Same arrangement of atoms: SmRu4Sn6, NdRu4Sn6, CeRu4Sn6

Na2Sc2In2SiS5O24
Space group P1 (No. 1), 108 atoms in the conventional cell
Cell: a = 8.619 Å, b = 8.648 Å, c = 22.772 Å, α = 89.55 °, β = 89.80 °, γ = 60.20 °
Na: neighbours 5 to 7 O at 2.24–3.05 Å
Sc: neighbours 6 O at 1.85–2.31 Å
In: neighbours 6 O at 1.96–2.36 Å
Si: neighbours 4 O at 1.60–1.65 Å
S: neighbours 4 O at 1.44–1.49 Å
O: neighbours 0 to 1 Si at 1.60–1.65 Å, 0 to 1 In at 1.96–2.36 Å, 0 to 1 Na at 2.24–3.05 Å, 0 to 1 S at 1.44–1.49 Å, 0 to 1 Sc at 1.85–2.31 Å
Volume 490.9 Å³ per formula unit, formation energy −79.05 eV per formula unit

SrAuIn
Space group Pnma (No. 62), 12 atoms in the conventional cell
Cell: a = 7.643 Å, b = 4.733 Å, c = 8.394 Å
Sr ×4 at 0.4778 0.7500 0.8151; neighbours 6 Au at 3.20–4.03 Å, 6 In at 3.38–3.54 Å, 6 Sr at 3.92–4.73 Å
In ×4 at 0.8424 0.7500 0.0677; neighbours 4 Au at 2.84–2.89 Å, 6 Sr at 3.38–3.54 Å
Au ×4 at 0.2834 0.2500 0.6135; neighbours 4 In at 2.84–2.89 Å, 6 Sr at 3.20–4.03 Å
Volume 75.9 Å³ per formula unit, formation energy −1.98 eV per formula unit

Fe2NiPt4Cu
Space group P4mm (No. 99), 8 atoms in the conventional cell
Cell: a = 2.713 Å, c = 14.533 Å
Fe ×1 at 0.0000 0.0000 0.4973; neighbours 8 Pt at 2.65 Å, 4 Fe at 2.71 Å
Fe ×1 at 0.0000 0.0000 0.7526; neighbours 8 Pt at 2.63–2.67 Å, 4 Fe at 2.71 Å
Cu ×1 at 0.0000 0.0000 0.0028; neighbours 8 Pt at 2.64–2.65 Å, 4 Cu at 2.71 Å
Ni ×1 at 0.0000 0.0000 0.2474; neighbours 8 Pt at 2.59–2.63 Å, 4 Ni at 2.71 Å
Pt ×1 at 0.5000 0.5000 0.1273; neighbours 4 Ni at 2.59 Å, 4 Cu at 2.64 Å, 4 Pt at 2.71 Å
Pt ×1 at 0.5000 0.5000 0.3713; neighbours 4 Ni at 2.63 Å, 4 Fe at 2.65 Å, 4 Pt at 2.71 Å
Pt ×1 at 0.5000 0.5000 0.6248; neighbours 8 Fe at 2.67 Å, 4 Pt at 2.71 Å
Pt ×1 at 0.5000 0.5000 0.8767; neighbours 4 Fe at 2.63 Å, 4 Cu at 2.65 Å, 4 Pt at 2.71 Å
Volume 107.0 Å³ per formula unit, formation energy −1.81 eV per formula unit